Crystal structures of H4NI3O9 (computed, machine-learned potential, ±7 meV/atom)

1) P-1, 258.0 Å³ per formula unit, energy above the lowest 40 meV/atom; a = 6.383 Å, b = 8.086 Å, c = 10.769 Å, α = 72.3 °, β = 78.6 °, γ = 80.8 °
   H: 0 to 1 N at 1.02 Å, 0 to 1 O at 0.99 Å
   I: 3 to 4 O at 1.76–2.16 Å, 0 to 1 N at 2.44 Å
   N: 3 H at 1.02 Å, 1 I at 2.44 Å
   O: 0 to 2 I at 1.76–2.16 Å, 0 to 1 O at 1.20 Å, 0 to 1 H at 0.99 Å

2) P-1, 217.1 Å³ per formula unit, energy above the lowest 0 meV/atom; a = 7.726 Å, b = 7.758 Å, c = 8.203 Å, α = 100.6 °, β = 90.6 °, γ = 115.4 °
   H: 0 to 1 N at 1.03–1.04 Å, 0 to 1 O at 0.99 Å
   I: 3 to 4 O at 1.78–2.37 Å, 0 to 1 I at 3.25 Å
   N: 3 H at 1.03–1.04 Å, 1 O at 1.40 Å
   O: 1 to 2 I at 1.78–2.37 Å, 0 to 1 N at 1.40 Å, 0 to 1 H at 0.99 Å

3) P-1, 207.5 Å³ per formula unit, energy above the lowest 23 meV/atom; a = 8.172 Å, b = 8.263 Å, c = 8.306 Å, α = 118.1 °, β = 118.1 °, γ = 91.2 °
   H: 1 N at 1.02–1.03 Å
   I: 3 to 4 O at 1.77–2.32 Å
   N: 4 H at 1.02–1.03 Å
   O: 0 to 1 O at 1.43 Å, 1 to 2 I at 1.77–2.32 Å


Crystal structures of H4NS4

A) P1, 161.9 Å³ per formula unit, relative energy 0 meV/atom
   H: 1 N at 1.02–1.04 Å
   S: 1 to 3 S at 1.92–2.51 Å
   N: 4 H at 1.02–1.04 Å
B) P1, 142.5 Å³ per formula unit, relative energy 7 meV/atom
   H: 1 N at 1.02–1.05 Å
   S: 1 to 2 S at 1.96–2.18 Å
   N: 4 H at 1.02–1.05 Å


Crystal structures of H4PNO3 (±6 kJ/mol)

a) P2_1/c, 87.2 Å³ per formula unit, energy above the lowest 0.0 kJ/mol
   P: 4 O at 1.47–1.61 Å
   H: 1 N at 1.02–1.03 Å
   N: 4 H at 1.02–1.03 Å
   O: 1 to 2 P at 1.47–1.61 Å

b) Cmce, 87.3 Å³ per formula unit, energy above the lowest 0.9 kJ/mol
   P: 4 O at 1.47–1.61 Å
   H: 1 N at 1.03 Å
   N: 4 H at 1.03 Å
   O: 1 to 2 P at 1.47–1.61 Å


Crystal structures of H51B40F3 (±7 meV/atom)

1) P1, 879.0 Å³ per formula unit, relative energy 0 meV/atom
   B: 1 to 3 H at 1.18–1.38 Å, 2 to 5 B at 1.69–2.00 Å, 0 to 1 F at 1.33 Å
   H: 1 to 2 B at 1.18–1.38 Å
   F: 1 B at 1.33 Å
2) P1, 802.4 Å³ per formula unit, relative energy 137 meV/atom
   B: 0 to 3 H at 1.18–1.38 Å, 1 to 6 B at 1.57–2.01 Å, 0 to 1 F at 1.34–1.36 Å
   H: 0 to 2 B at 1.18–1.38 Å, 0 to 1 H at 0.74 Å
   F: 1 B at 1.34–1.36 Å


Crystal structures of H5N2Cl (±5 kJ/mol)

A) C2, 77.7 Å³ per formula unit, relative energy 0.0 kJ/mol; a = 19.720 Å, b = 2.436 Å, c = 16.266 Å, β = 127.3 °
   H: 1 N at 1.01–1.03 Å
   N: 2 to 3 H at 1.01–1.03 Å
   Cl: 2 Cl at 2.44 Å
B) Fdd2, 77.2 Å³ per formula unit, relative energy 0.0 kJ/mol; a = 19.726 Å, b = 25.703 Å, c = 2.437 Å
   H: 1 N at 1.01–1.03 Å
   N: 2 to 3 H at 1.01–1.03 Å
   Cl: 2 Cl at 2.44 Å


Crystal structures of H5NBrO

1) P2_1/c, 82.7 Å³ per formula unit, relative energy 0.0 kJ/mol; a = 6.612 Å, b = 6.993 Å, c = 7.907 Å, β = 115.2 °
   H (0.138, 0.894, 0.929): 1 N at 1.05 Å
   H (0.185, 0.121, 0.023): 1 N at 1.04 Å
   H (0.958, 0.077, 0.818): 1 N at 1.05 Å
   H (0.738, 0.089, 0.516): 1 O at 0.98 Å
   H (0.626, 0.195, 0.626): 1 O at 0.98 Å
   Br (0.332, 0.368, 0.212): no near neighbours
   N (0.936, 0.520, 0.552): 3 H at 1.04 Å, 1 N at 1.44 Å
   O (0.769, 0.179, 0.619): 2 H at 0.98 Å
2) P2_1/c, 81.6 Å³ per formula unit, relative energy 6.1 kJ/mol; a = 6.368 Å, b = 7.355 Å, c = 7.242 Å, β = 105.7 °
   H (0.849, 0.219, 0.384): 1 O at 0.97 Å
   H (0.752, 0.088, 0.505): 1 O at 0.98 Å
   H (0.632, 0.017, 0.196): 1 N at 1.05 Å
   H (0.482, 0.670, 0.595): 1 N at 1.05 Å
   H (0.302, 0.402, 0.486): 1 N at 1.04 Å
   Br (0.155, 0.397, 0.742): no near neighbours
   N (0.571, 0.557, 0.570): 3 H at 1.04 Å, 1 N at 1.44 Å
   O (0.712, 0.167, 0.392): 2 H at 0.97 Å